# Relaxed crystal structures (computed, ±0.05 eV/atom)

### Na2ZnP2O7
Space group P2_1/c (No. 14), 48 atoms in the conventional cell
Cell: a = 7.660 Å, b = 7.673 Å, c = 12.661 Å, β = 126.71 °
Na ×4 at 0.3623 0.1363 0.4995; neighbours 8 O at 2.36–3.03 Å
Na ×4 at 0.8381 0.2251 0.0117; neighbours 7 O at 2.31–2.87 Å
Zn ×4 at 0.7613 0.0274 0.2427; neighbours 4 O at 1.94–1.97 Å
P ×4 at 0.9293 0.1142 0.7999; neighbours 4 O at 1.49–1.62 Å
P ×4 at 0.3642 0.1556 0.2211; neighbours 4 O at 1.50–1.62 Å
O ×4 at 0.7988 0.0100 0.8442; neighbours 2 P at 1.62 Å, 2 Na at 2.56–2.87 Å
O ×4 at 0.4840 0.1443 0.1598; neighbours 1 P at 1.52 Å, 1 Zn at 1.94 Å, 1 Na at 2.36 Å
O ×4 at 0.1473 0.0199 0.8685; neighbours 1 P at 1.53 Å, 1 Zn at 1.94 Å, 2 Na at 2.38–3.03 Å
O ×4 at 0.7966 0.1155 0.6531; neighbours 1 P at 1.49 Å, 3 Na at 2.34–2.67 Å
O ×4 at 0.5056 0.1399 0.3682; neighbours 1 P at 1.50 Å, 3 Na at 2.31–2.51 Å
O ×4 at 0.9650 0.2086 0.3649; neighbours 1 P at 1.53 Å, 1 Zn at 1.97 Å, 2 Na at 2.50–2.61 Å
O ×4 at 0.2137 0.1863 0.6669; neighbours 1 P at 1.52 Å, 1 Zn at 1.94 Å, 2 Na at 2.42–2.97 Å
Volume 149.1 Å³ per formula unit, formation energy -2.483 eV/atom

### CaLuMn2O6
Space group Pmn2_1 (No. 31), 20 atoms in the conventional cell
Cell: a = 7.407 Å, b = 5.428 Å, c = 5.212 Å
Ca ×2 at 0.5000 0.6971 0.4883; neighbours 9 O at 2.29–3.01 Å
Lu ×2 at 0.0000 0.8176 0.5180; neighbours 9 O at 2.21–3.10 Å
Mn ×4 at 0.7498 0.2543 0.5005; neighbours 6 O at 1.91–1.96 Å
O ×4 at 0.2043 0.0389 0.7915; neighbours 2 Mn at 1.94 Å, 1 Ca at 2.32 Å, 2 Lu at 2.40–2.61 Å
O ×4 at 0.6989 0.4451 0.1927; neighbours 2 Mn at 1.95 Å, 1 Lu at 2.24 Å, 2 Ca at 2.53–2.59 Å
O ×2 at 0.5000 0.2749 0.6055; neighbours 2 Mn at 1.93 Å, 2 Lu at 2.21–3.10 Å, 1 Ca at 2.37 Å
O ×2 at 0.0000 0.2190 0.4182; neighbours 2 Mn at 1.91 Å, 1 Lu at 2.24 Å, 2 Ca at 2.29–3.01 Å
Volume 104.8 Å³ per formula unit, formation energy -2.799 eV/atom

### K3Nd3Br10
Space group P2_1 (No. 4), 32 atoms in the conventional cell
Cell: a = 8.272 Å, b = 13.132 Å, c = 9.146 Å, β = 90.66 °
K ×2 at 0.2975 0.8352 0.7527; neighbours 9 Br at 3.25–4.05 Å
K ×2 at 0.2891 0.8208 0.2520; neighbours 8 Br at 3.24–3.65 Å
K ×2 at 0.2049 0.1707 0.7428; neighbours 9 Br at 3.29–4.14 Å
Nd ×2 at 0.6699 0.0095 0.4957; neighbours 7 Br at 3.04–3.14 Å
Nd ×2 at 0.8213 0.9958 0.0014; neighbours 7 Br at 2.89–3.00 Å
Nd ×2 at 0.2076 0.1759 0.2543; neighbours 8 Br at 3.12–3.29 Å
Br ×2 at 0.5713 0.0859 0.1925; neighbours 3 Nd at 2.97–3.29 Å, 1 K at 3.48 Å
Br ×2 at 0.9175 0.9126 0.7188; neighbours 3 Nd at 2.93–3.29 Å, 2 K at 3.31–4.14 Å
Br ×2 at 0.9092 0.9107 0.2825; neighbours 2 Nd at 2.89–3.08 Å, 2 K at 3.30–3.37 Å
Br ×2 at 0.5810 0.0853 0.7987; neighbours 2 Nd at 2.95–3.04 Å, 3 K at 3.31–4.05 Å
Br ×2 at 0.9161 0.1852 0.4790; neighbours 2 Nd at 3.08–3.19 Å, 3 K at 3.38–3.49 Å
Br ×2 at 0.6155 0.8141 0.9879; neighbours 2 Nd at 2.93–3.23 Å, 3 K at 3.39–3.65 Å
Br ×2 at 0.8156 0.5001 0.9872; neighbours 2 Nd at 3.00–3.20 Å, 3 K at 3.32–3.36 Å
Br ×2 at 0.7067 0.5069 0.5159; neighbours 2 Nd at 3.12–3.13 Å, 3 K at 3.24–3.33 Å
Br ×2 at 0.4287 0.2808 0.4876; neighbours 2 Nd at 3.12 Å, 3 K at 3.25–3.36 Å
Br ×2 at 0.0738 0.7106 0.9870; neighbours 2 Nd at 2.95–3.22 Å, 3 K at 3.28–3.44 Å
Volume 496.7 Å³ per formula unit, formation energy -2.079 eV/atom

### Na3SmTi2Nb2O12
Space group Pmc2_1 (No. 26), 40 atoms in the conventional cell
Cell: a = 15.372 Å, b = 5.413 Å, c = 5.488 Å
Na ×4 at 0.2462 0.7413 0.9958; neighbours 9 O at 2.32–2.91 Å
Na ×2 at 0.5000 0.2593 0.5432; neighbours 9 O at 2.40–3.04 Å
Sm ×2 at 0.0000 0.2573 0.5405; neighbours 12 O at 2.36–3.25 Å
Ti ×4 at 0.1290 0.2412 0.0128; neighbours 6 O at 1.84–2.13 Å
Nb ×4 at 0.6256 0.2424 0.0239; neighbours 6 O at 1.87–2.11 Å
O ×2 at 0.0000 0.8270 0.4689; neighbours 2 Ti at 2.03 Å, 4 Sm at 2.36–3.17 Å
O ×2 at 0.5000 0.8159 0.4745; neighbours 2 Nb at 1.98 Å, 3 Na at 2.40–3.04 Å
O ×4 at 0.3578 0.9480 0.1955; neighbours 2 Nb at 1.87–2.09 Å, 3 Na at 2.32–2.91 Å
O ×4 at 0.1342 0.9557 0.1941; neighbours 2 Ti at 1.84–2.05 Å, 2 Na at 2.34–2.90 Å, 2 Sm at 2.51–3.25 Å
O ×4 at 0.7522 0.3127 0.0045; neighbours 1 Ti at 1.87 Å, 1 Nb at 1.99 Å, 3 Na at 2.32–2.81 Å
O ×4 at 0.9014 0.4643 0.2697; neighbours 2 Ti at 1.91–2.13 Å, 2 Sm at 2.40–2.48 Å, 1 Na at 2.82 Å
O ×4 at 0.6090 0.4514 0.2903; neighbours 2 Nb at 1.87–2.11 Å, 3 Na at 2.41–2.70 Å
Volume 228.3 Å³ per formula unit, formation energy -3.023 eV/atom

### MnPd
Space group Pm-3m (No. 221), 2 atoms in the conventional cell
Cell: a = 3.103 Å
Mn ×1 at 0.5000 0.5000 0.5000; neighbours 8 Pd at 2.69 Å, 6 Mn at 3.10 Å
Pd ×1 at 0.0000 0.0000 0.0000; neighbours 8 Mn at 2.69 Å, 6 Pd at 3.10 Å
Volume 29.9 Å³ per formula unit, formation energy -0.472 eV/atom
Same arrangement of atoms: HfIr, TaCo, MgCu, HfOs

### FePO4
Space group Pnma (No. 62), 24 atoms in the conventional cell
Cell: a = 8.604 Å, b = 6.437 Å, c = 4.688 Å
Fe ×4 at 0.0000 0.5000 0.0000; neighbours 6 O at 1.89–2.16 Å
P ×4 at 0.8232 0.7500 0.4735; neighbours 4 O at 1.51–1.56 Å
O ×8 at 0.8790 0.5536 0.3283; neighbours 1 P at 1.51 Å, 1 Fe at 1.89 Å
O ×4 at 0.8798 0.7500 0.7870; neighbours 1 P at 1.55 Å, 2 Fe at 2.16 Å
O ×4 at 0.8577 0.2500 0.9407; neighbours 1 P at 1.56 Å, 2 Fe at 2.04 Å
Volume 64.9 Å³ per formula unit, formation energy -2.209 eV/atom

* * *

# Relaxed crystal structures (±1.2 kcal/mol per atom)

Os4Al13
Space group C2/m (No. 12), 34 atoms in the conventional cell
Cell: a = 17.594 Å, b = 4.209 Å, c = 7.749 Å, β = 115.71 °
Al ×4 at 0.6306 0.5000 0.6566; neighbours 3 Os at 2.58–2.64 Å, 7 Al at 2.75–2.96 Å
Al ×4 at 0.7081 0.5000 0.4152; neighbours 7 Al at 2.58–2.84 Å, 4 Os at 2.64–3.24 Å
Al ×4 at 0.9122 0.5000 0.7006; neighbours 3 Os at 2.46–2.54 Å, 6 Al at 2.62–2.84 Å
Al ×4 at 0.9122 0.5000 0.1331; neighbours 3 Os at 2.55–2.66 Å, 7 Al at 2.58–2.95 Å
Al ×4 at 0.7593 0.5000 0.1160; neighbours 3 Os at 2.53–2.83 Å, 7 Al at 2.64–2.92 Å
Al ×4 at 0.9149 0.0000 0.9309; neighbours 7 Al at 2.62–2.92 Å, 4 Os at 2.64–2.85 Å
Al ×2 at 0.0000 0.5000 0.5000; neighbours 8 Al at 2.58–2.96 Å, 4 Os at 2.63 Å
Os ×4 at 0.9920 0.0000 0.6948; neighbours 11 Al at 2.54–3.24 Å, 1 Os at 3.15 Å
Os ×4 at 0.7055 0.0000 0.2080; neighbours 11 Al at 2.46–2.85 Å
Volume 258.5 Å³ per formula unit, formation energy -173 kcal/mol

VPt
Space group Pmma (No. 51), 4 atoms in the conventional cell
Cell: a = 4.383 Å, b = 2.682 Å, c = 4.767 Å
V ×2 at 0.2500 0.0000 0.1727; neighbours 8 Pt at 2.67–2.76 Å, 6 V at 2.68–3.81 Å
Pt ×2 at 0.2500 0.5000 0.6782; neighbours 8 V at 2.67–2.76 Å, 4 Pt at 2.68–2.77 Å
Volume 28.0 Å³ per formula unit, formation energy -28 kcal/mol

Mg3Cd
Space group Fm-3m (No. 225), 16 atoms in the conventional cell
Cell: a = 7.000 Å
Mg ×4 at 0.5000 0.0000 0.0000; neighbours 8 Mg at 3.03 Å, 6 Cd at 3.50 Å
Mg ×8 at 0.7500 0.7500 0.7500; neighbours 10 Mg at 3.03–3.50 Å, 4 Cd at 3.03 Å
Cd ×4 at 0.0000 0.0000 0.0000; neighbours 14 Mg at 3.03–3.50 Å
Volume 85.8 Å³ per formula unit, formation energy -1 kcal/mol
Same arrangement of atoms: Li3Rh, WAg3, FeAu3, Eu3V

MgFe6O6F6
Space group Pm (No. 6), 19 atoms in the conventional cell
Cell: a = 4.959 Å, b = 3.072 Å, c = 13.982 Å, β = 96.69 °
Mg ×1 at 0.8576 0.0000 0.8267; neighbours 3 F at 1.95–1.97 Å, 3 O at 1.96–2.16 Å
Fe ×1 at 0.9673 0.0000 0.0196; neighbours 4 F at 2.01–2.27 Å, 2 O at 2.11 Å
Fe ×1 at 0.0766 0.0000 0.3188; neighbours 4 O at 1.91–2.00 Å, 2 F at 2.21 Å
Fe ×1 at 0.1858 0.0000 0.6252; neighbours 3 O at 1.84 Å, 1 F at 1.95 Å
Fe ×1 at 0.5311 0.5000 0.1932; neighbours 3 O at 1.90 Å, 3 F at 2.07–2.16 Å
Fe ×1 at 0.5637 0.5000 0.4759; neighbours 3 O at 1.87–1.97 Å, 3 F at 2.02–2.23 Å
Fe ×1 at 0.3383 0.5000 0.8452; neighbours 3 O at 1.93–2.08 Å, 3 F at 2.08–2.12 Å
O ×1 at 0.2176 0.5000 0.2604; neighbours 3 Fe at 1.91 Å
O ×1 at 0.3433 0.5000 0.5845; neighbours 3 Fe at 1.84–1.97 Å
O ×1 at 0.0393 0.5000 0.9219; neighbours 3 Fe at 1.93–2.11 Å, 2 Mg at 2.16 Å
O ×1 at 0.1770 0.0000 0.7562; neighbours 3 Fe at 1.84–2.08 Å, 1 Mg at 1.96 Å
O ×1 at 0.3932 0.0000 0.4217; neighbours 3 Fe at 1.87–2.00 Å
O ×1 at 0.7188 0.0000 0.2463; neighbours 3 Fe at 1.90–1.94 Å
F ×1 at 0.3264 0.0000 0.1031; neighbours 3 Fe at 2.01–2.16 Å
F ×1 at 0.8137 0.0000 0.5618; neighbours 3 Fe at 1.95–2.23 Å
F ×1 at 0.5791 0.0000 0.9165; neighbours 1 Mg at 1.97 Å, 3 Fe at 2.12–2.27 Å
F ×1 at 0.7796 0.5000 0.0845; neighbours 3 Fe at 2.06 Å
F ×1 at 0.8979 0.5000 0.4064; neighbours 3 Fe at 2.02–2.21 Å
F ×1 at 0.6660 0.5000 0.7654; neighbours 2 Mg at 1.95 Å, 1 Fe at 2.08 Å
Volume 211.6 Å³ per formula unit, formation energy -947 kcal/mol

KEuYWO6
Space group F-43m (No. 216), 40 atoms in the conventional cell
Cell: a = 8.235 Å
K ×4 at 0.0000 0.5000 0.5000; neighbours 12 O at 2.92 Å
Eu ×4 at 0.5000 0.5000 0.5000; neighbours 12 O at 2.92 Å
Y ×4 at 0.2500 0.7500 0.2500; neighbours 6 O at 2.21 Å
W ×4 at 0.7500 0.2500 0.7500; neighbours 6 O at 1.91 Å
O ×24 at 0.9822 0.7500 0.2500; neighbours 1 W at 1.91 Å, 1 Y at 2.21 Å, 2 Eu at 2.92 Å, 2 K at 2.92 Å
Volume 139.6 Å³ per formula unit, formation energy -683 kcal/mol
Same arrangement of atoms: BaCaNbWO6, CaDyMnSnO6, SmEuCrSnO6, NiEuSnWO6

Fe3P4O14
Space group Pnma (No. 62), 84 atoms in the conventional cell
Cell: a = 8.937 Å, b = 12.196 Å, c = 10.151 Å
Fe ×8 at 0.7491 0.4885 0.3809; neighbours 6 O at 1.90–2.12 Å
Fe ×4 at 0.2441 0.7500 0.6177; neighbours 6 O at 2.06–2.12 Å
P ×8 at 0.4290 0.3729 0.8642; neighbours 4 O at 1.50–1.59 Å
P ×8 at 0.0850 0.8670 0.8793; neighbours 4 O at 1.48–1.60 Å
O ×8 at 0.3462 0.3727 0.2419; neighbours 1 P at 1.53 Å, 2 Fe at 2.07–2.12 Å
O ×8 at 0.0851 0.3662 0.1275; neighbours 1 P at 1.52 Å, 2 Fe at 2.09 Å
O ×4 at 0.3685 0.2500 0.4366; neighbours 2 P at 1.60 Å
O ×8 at 0.9169 0.9158 0.3935; neighbours 1 P at 1.50 Å, 1 Fe at 1.90 Å
O ×8 at 0.3529 0.4330 0.7545; neighbours 1 P at 1.50 Å, 1 Fe at 1.91 Å
O ×8 at 0.3343 0.3680 0.9891; neighbours 1 P at 1.53 Å, 2 Fe at 2.06–2.12 Å
O ×8 at 0.6462 0.9513 0.5304; neighbours 1 P at 1.48 Å, 1 Fe at 1.92 Å
O ×4 at 0.0521 0.7500 0.3144; neighbours 2 P at 1.59 Å
Volume 276.6 Å³ per formula unit, formation energy -1097 kcal/mol

NdWO5
Space group P2_1/c (No. 14), 28 atoms in the conventional cell
Cell: a = 5.258 Å, b = 12.833 Å, c = 7.081 Å, β = 115.29 °
Nd ×4 at 0.3627 0.9461 0.2106; neighbours 8 O at 2.36–2.53 Å
W ×4 at 0.1229 0.6411 0.1454; neighbours 5 O at 1.76–2.12 Å
O ×4 at 0.1838 0.7756 0.1897; neighbours 1 W at 1.76 Å, 1 Nd at 2.36 Å
O ×4 at 0.2049 0.3649 0.0761; neighbours 1 W at 1.77 Å, 1 Nd at 2.37 Å
O ×4 at 0.0217 0.5624 0.3283; neighbours 1 W at 1.89 Å, 2 Nd at 2.43–2.53 Å
O ×4 at 0.3413 0.5782 0.0386; neighbours 1 W at 1.81 Å, 2 Nd at 2.39–2.47 Å
O ×4 at 0.4728 0.6005 0.4276; neighbours 1 W at 2.12 Å, 2 Nd at 2.39–2.52 Å
Volume 108.0 Å³ per formula unit, formation energy -411 kcal/mol

LiNiMnO4
Space group Imma (No. 74), 28 atoms in the conventional cell
Cell: a = 5.604 Å, b = 5.629 Å, c = 8.370 Å
Li ×4 at 0.5000 0.2500 0.8666; neighbours 4 O at 1.91–1.94 Å
Mn ×4 at 0.0000 0.0000 0.0000; neighbours 6 O at 1.89–1.92 Å, 2 Mn at 2.81 Å
Ni ×4 at 0.2500 0.7500 0.7500; neighbours 6 O at 1.89–2.09 Å
O ×8 at 0.2752 0.7500 0.5011; neighbours 2 Mn at 1.89 Å, 1 Li at 1.91 Å, 1 Ni at 2.09 Å
O ×8 at 0.5000 0.5270 0.7282; neighbours 2 Ni at 1.89 Å, 1 Mn at 1.92 Å, 1 Li at 1.94 Å
Volume 66.0 Å³ per formula unit, formation energy -281 kcal/mol